Relaxed crystal structures (computed, ±0.05 eV per atom)

HgC6N12Cl3
Space group P2_1 (No. 4), 44 atoms in the conventional cell
Cell: a = 10.027 Å, b = 6.843 Å, c = 11.058 Å, β = 104.24 °
Hg ×2; neighbours 3 Cl at 2.28–3.11 Å
C ×2; neighbours 3 N at 1.34–1.36 Å
C ×2; neighbours 3 N at 1.32–1.43 Å
C ×2; neighbours 3 N at 1.34–1.36 Å
C ×2; neighbours 3 N at 1.34–1.36 Å
C ×2; neighbours 3 N at 1.32–1.45 Å
C ×2; neighbours 3 N at 1.34–1.36 Å
N ×2; neighbours 2 C at 1.33–1.35 Å
N ×2; neighbours 2 C at 1.34 Å
N ×2; neighbours 2 C at 1.33–1.35 Å
N ×2; neighbours 1 C at 1.36 Å
N ×2; neighbours 2 C at 1.32–1.36 Å
N ×2; neighbours 2 C at 1.32–1.35 Å
N ×2; neighbours 1 N at 1.24 Å, 1 C at 1.45 Å
N ×2; neighbours 2 C at 1.34 Å
N ×2; neighbours 1 C at 1.36 Å
N ×2; neighbours 1 C at 1.36 Å
N ×2; neighbours 1 N at 1.24 Å, 1 C at 1.43 Å
N ×2; neighbours 1 C at 1.36 Å
Cl ×2; neighbours 1 Hg at 2.28 Å
Cl ×2; neighbours 1 Hg at 3.11 Å
Cl ×2; neighbours 1 Hg at 2.31 Å
Volume 367.7 Å³ per formula unit, formation energy 20.32 eV per formula unit

---

NdSi2
Space group Fd-3m (No. 227), 24 atoms in the conventional cell
Cell: a = 7.599 Å
Nd ×8; neighbours 12 Si at 3.15 Å, 4 Nd at 3.29 Å
Si ×16; neighbours 6 Nd at 3.15 Å
Volume 54.8 Å³ per formula unit, formation energy -1.14 eV per formula unit

---

TlMgNbBr4O
Space group P1 (No. 1), 8 atoms in the conventional cell
Cell: a = 3.891 Å, b = 6.980 Å, c = 8.424 Å, α = 102.97 °, β = 90.03 °, γ = 106.12 °
Mg ×1; neighbours 4 Br at 2.47–2.55 Å
Nb ×1; neighbours 2 O at 1.89–2.01 Å, 4 Br at 2.64–2.80 Å
Tl ×1; neighbours 8 Br at 3.12–3.69 Å
Br ×1; neighbours 1 Nb at 2.64 Å, 2 Tl at 3.12 Å
Br ×1; neighbours 1 Mg at 2.49 Å, 1 Nb at 2.70 Å, 2 Tl at 3.31 Å
Br ×1; neighbours 1 Mg at 2.47 Å, 1 Nb at 2.80 Å, 2 Tl at 3.53 Å
Br ×1; neighbours 2 Mg at 2.55 Å, 1 Nb at 2.79 Å, 2 Tl at 3.68 Å
O ×1; neighbours 2 Nb at 1.89–2.01 Å
Volume 213.7 Å³ per formula unit, formation energy -10.49 eV per formula unit

* * *

Relaxed crystal structure (±3 kJ/mol per atom)

AgInSe2
Space group P4/mmm (No. 123), 4 atoms in the conventional cell
Cell: a = 3.960 Å, c = 5.531 Å
In ×1 at 0.0000 0.0000 0.5000; neighbours 6 Se at 2.77–2.80 Å
Ag ×1 at 0.5000 0.5000 0.0000; neighbours 6 Se at 2.77–2.80 Å
Se ×1 at 0.5000 0.5000 0.5000; neighbours 2 Ag at 2.77 Å, 4 In at 2.80 Å
Se ×1 at 0.0000 0.0000 0.0000; neighbours 2 In at 2.77 Å, 4 Ag at 2.80 Å
Volume 86.7 Å³ per formula unit, formation energy -140 kJ/mol